Crystal structures (calculated, from a machine-learned potential, ±0.05 eV/atom)

EuAu2Ge2
Space group I4/mmm (No. 139), 10 atoms in the conventional cell
Cell: a = 4.427 Å, c = 10.349 Å
Eu ×2 at 0.5000 0.5000 0.5000; neighbours 10 Ge at 3.36–3.95 Å, 8 Au at 3.40 Å, 4 Eu at 4.43 Å
Ge ×4 at 0.0000 0.0000 0.6187; neighbours 1 Ge at 2.46 Å, 4 Au at 2.60 Å, 5 Eu at 3.36–3.95 Å
Au ×4 at 0.5000 0.0000 0.7500; neighbours 4 Ge at 2.60 Å, 4 Au at 3.13 Å, 4 Eu at 3.40 Å
Volume 101.4 Å³ per formula unit, formation energy -0.492 eV/atom
Same arrangement of atoms: EuNi2Si2, SmRu2Si2, TbRu2P2, ThPt2Si2

---

LuFeGe2
Space group C2/m (No. 12), 16 atoms in the conventional cell
Cell: a = 15.648 Å, b = 4.019 Å, c = 4.377 Å, β = 93.69 °
Lu ×4 at 0.6028 0.5000 0.7594; neighbours 10 Ge at 2.95–3.60 Å, 5 Fe at 3.16–3.41 Å, 6 Lu at 3.82–4.38 Å
Fe ×4 at 0.8080 0.5000 0.6779; neighbours 5 Ge at 2.26–2.40 Å, 2 Fe at 3.07 Å, 5 Lu at 3.16–3.41 Å
Ge ×4 at 0.7428 0.0000 0.8170; neighbours 4 Fe at 2.26–2.40 Å, 2 Ge at 2.57 Å, 4 Lu at 2.95–3.60 Å
Ge ×4 at 0.9541 0.5000 0.7411; neighbours 1 Fe at 2.29 Å, 2 Ge at 2.60–2.63 Å, 6 Lu at 3.06–3.14 Å
Volume 68.7 Å³ per formula unit, formation energy -0.483 eV/atom